## Crystal structures (computed, from a machine-learned potential, ±6 kJ/mol per atom)

HoUTe4
Space group Imm2 (No. 44), 12 atoms in the conventional cell
Cell: a = 4.165 Å, b = 6.064 Å, c = 14.041 Å
Ho ×2 at 0.5000 0.0000 0.3606; neighbours 8 Te at 3.02–3.24 Å, 5 U at 3.88–4.83 Å, 2 Ho at 4.16 Å
U ×2 at 0.0000 0.5000 0.1372; neighbours 8 Te at 3.06–3.21 Å, 5 Ho at 3.88–4.83 Å, 2 U at 4.16 Å
Te ×2 at 0.5000 0.5000 0.2968; neighbours 2 U at 3.06 Å, 2 Ho at 3.16 Å
Te ×2 at 0.0000 0.0000 0.2052; neighbours 2 Ho at 3.02 Å, 2 U at 3.18 Å
Te ×4 at 0.5000 0.7495 0.0002; neighbours 2 Te at 3.03 Å, 2 U at 3.21 Å, 2 Ho at 3.24 Å
Volume 177.3 Å³ per formula unit, formation energy -724 kJ/mol

HoTh
Space group R-3m (No. 166), 6 atoms in the conventional cell
Cell: a = 3.534 Å, c = 17.203 Å
Ho ×3 at 0.3333 0.6667 0.6667; neighbours 6 Th at 3.52 Å, 6 Ho at 3.53 Å
Th ×3 at 0.6667 0.3333 0.8333; neighbours 6 Ho at 3.52 Å, 6 Th at 3.53 Å
Volume 62.0 Å³ per formula unit, formation energy -2 kJ/mol

HoTh3
Space group Pm-3m (No. 221), 4 atoms in the conventional cell
Cell: a = 5.025 Å
Ho ×1 at 0.0000 0.0000 0.0000; neighbours 12 Th at 3.55 Å
Th ×3 at 0.5000 0.0000 0.5000; neighbours 14 Th at 3.55–5.03 Å, 4 Ho at 3.55 Å
Volume 126.9 Å³ per formula unit, formation energy 0 kJ/mol

---

## Crystal structures (±1.2 kcal/mol per atom)

HoTl3
Space group Pm-3m (No. 221), 4 atoms in the conventional cell
Cell: a = 4.637 Å
Ho ×1 at 0.0000 0.0000 0.0000
Tl ×3 at 0.0000 0.5000 0.5000
Volume 99.7 Å³ per formula unit, formation energy -36 kcal/mol
Same arrangement of atoms: TbTl3, Yb3Pa, DyRu3, LaBi3

---

Ho5Tl3
Space group P6_3/mcm (No. 193), 16 atoms in the conventional cell
Cell: a = 8.911 Å, c = 6.504 Å
Ho ×4 at 0.6667 0.3333 0.5000
Ho ×6 at 0.7606 0.7606 0.2500
Tl ×6 at 0.3986 0.3986 0.2500
Volume 223.6 Å³ per formula unit, formation energy -89 kcal/mol
Same arrangement of atoms: Er5Sb3, Lu5In3, Pr5Bi3, Pr5Ge3

---

HoTmTl2
Space group Fm-3m (No. 225), 16 atoms in the conventional cell
Cell: a = 7.456 Å
Ho ×4 at 0.0000 0.5000 0.0000
Tm ×4 at 0.5000 0.5000 0.0000
Tl ×8 at 0.2500 0.2500 0.2500
Volume 103.6 Å³ per formula unit, formation energy -45 kcal/mol
Same arrangement of atoms: Li2YbPb, LuCdHg2, Mg2SmEr

---

HoTm3
Space group P6_3/mmc (No. 194), 8 atoms in the conventional cell
Cell: a = 7.032 Å, c = 5.579 Å
Ho ×2 at 0.3333 0.6667 0.7500
Tm ×6 at 0.1665 0.3330 0.2500
Volume 119.5 Å³ per formula unit, formation energy 0 kcal/mol
Same arrangement of atoms: Er3Lu, CrIr3, Sn3Pb, Ag3Ga

---

HoTmZn2
Space group Fm-3m (No. 225), 16 atoms in the conventional cell
Cell: a = 7.015 Å
Ho ×4 at 0.0000 0.0000 0.0000
Tm ×4 at 0.5000 0.5000 0.5000
Zn ×8 at 0.7500 0.7500 0.7500
Volume 86.3 Å³ per formula unit, formation energy -35 kcal/mol
Same arrangement of atoms: YAu2Cd, YAu2Sn, PmDyIn2, RuRe2Br

---

YHo3
Space group Pm-3m (No. 221), 4 atoms in the conventional cell
Cell: a = 4.970 Å
Y ×1 at 0.0000 0.0000 0.0000
Ho ×3 at 0.0000 0.5000 0.5000
Volume 122.7 Å³ per formula unit, formation energy 5 kcal/mol
Same arrangement of atoms: V3Cd, YbBi3, Pr3Er, Ti3Hg

---

Y3Ho
Space group P6_3/mmc (No. 194), 8 atoms in the conventional cell
Cell: a = 7.247 Å, c = 5.671 Å
Y ×6 at 0.3344 0.1672 0.7500
Ho ×2 at 0.6667 0.3333 0.2500
Volume 129.0 Å³ per formula unit, formation energy 2 kcal/mol
Same arrangement of atoms: Tc3Co, Ag3Hg, Pm3Dy, Pr3Dy

---

YHo3
Space group I4/mmm (No. 139), 8 atoms in the conventional cell
Cell: a = 4.969 Å, c = 9.943 Å
Y ×2 at 0.5000 0.5000 0.5000
Ho ×4 at 0.0000 0.5000 0.2500
Ho ×2 at 0.0000 0.0000 0.5000
Volume 122.8 Å³ per formula unit, formation energy 4 kcal/mol
Same arrangement of atoms: Zn3Si, MgNi3, Tb3Dy, Mg3Tl